## Polymorphs of SrCa7Mn8O20 (computed, from a machine-learned potential, ±6 kcal/mol)

a) Pm, 434.2 Å³ per formula unit, relative energy 0.0 kcal/mol
   Sr: 9 O at 2.49–2.81 Å
   Ca: 8 to 10 O at 2.30–3.14 Å
   Mn: 4 to 6 O at 1.83–2.16 Å
   O: 2 Mn at 1.83–2.16 Å, 2 to 4 Ca at 2.30–3.14 Å, 0 to 1 Sr at 2.49–2.81 Å

b) P1, 445.3 Å³ per formula unit, relative energy 17.3 kcal/mol
   Sr: 8 to 11 O at 2.42–3.27 Å
   Ca: 7 to 11 O at 2.23–3.14 Å
   Mn: 3 to 6 O at 1.83–2.25 Å
   O: 2 Mn at 1.83–2.25 Å, 0 to 4 Ca at 2.23–3.14 Å, 0 to 3 Sr at 2.42–3.27 Å